Mixtures of solids and their lowest-energy products at 0 K (calculated, machine-learned potential)

PdI2 + BI3: no products of lower energy found

P2S5 + 5 Ba -> 2 P + 5 BaS
Formation energies (kJ/mol): P2S5 -135.3; Ba 0.0; P 0.0; BaS -473.4.
ΔE = 2×(0.0) + 5×(-473.4) − 1×(-135.3) − 5×(0.0) ≈ -2232 ± 40 kJ/mol

AlBr3 + LiBr: no products of lower energy found

NbCl5 + Rh: no products of lower energy found

AuF3 + KF -> KAuF4
Formation energies (kJ/mol): AuF3 -370; KF -568; KAuF4 -1069.
ΔE = 1×(-1069) − 1×(-370) − 1×(-568) = -131 ± 4 kJ/mol

TbCl3 + Ta: no products of lower energy found

Rb2Se + Rh: no products of lower energy found

LuBr3 + KBr: no products of lower energy found

PdI2 + MnI2: no products of lower energy found
AcCl3 + HfCl4: no products of lower energy found
EuBr2 + Y: no products of lower energy found
CdCl2 + IrCl3: no products of lower energy found
Be3N2 + AcN: no products of lower energy found
As2S3 + Bi2S3: no products of lower energy found

Crystal structures of Cs2PdI6 (±1.4 kcal/mol)

a) Fm-3m, 352.3 Å³ per formula unit, relative energy 0.0 kcal/mol; a = 11.212 Å
   Cs (0.750, 0.250, 0.750): 12 I at 3.97 Å
   Pd (0.500, 0.500, 0.000): 6 I at 2.68 Å
   I (0.761, 0.500, 0.500): 1 Pd at 2.68 Å, 4 Cs at 3.97 Å

b) I4/mmm, 358.3 Å³ per formula unit, relative energy 2.8 kcal/mol; a = 8.870 Å, c = 9.108 Å
   Cs (0.000, 0.500, 0.250): 12 I at 3.91–4.52 Å
   Pd (0.500, 0.500, 0.500): 6 I at 2.62–3.16 Å
   I (0.709, 0.291, 0.500): 1 Pd at 2.62 Å, 4 Cs at 3.91 Å
   I (0.000, 0.000, 0.347): 1 I at 2.79 Å, 1 Pd at 3.16 Å, 4 Cs at 4.52 Å

Numbers of I neighbours of Pr, 89 sites with I alone

| neighbours | share |
| --- | --- |
| 3 | 2% |
| 4 | 15% |
| 5 | 53% |
| 6 | 22% |
| 7 | 4% |
| 8 | 3% |